## Crystal structure (computed, from a machine-learned potential, ±0.03 eV per atom)

Li6V3P8O29
Space group P1 (No. 1), 92 atoms in the conventional cell
Cell: a = 9.605 Å, b = 9.607 Å, c = 13.945 Å, α = 89.03 °, β = 89.82 °, γ = 60.06 °
Li: neighbours 3 to 5 O at 1.78–2.48 Å
V: neighbours 6 O at 1.75–2.03 Å
P: neighbours 4 O at 1.47–1.61 Å
O: neighbours 1 to 2 P at 1.47–1.61 Å, 0 to 3 Li at 1.78–2.48 Å, 0 to 1 V at 1.75–2.03 Å
Volume 557.4 Å³ per formula unit, formation energy -116.52 eV per formula unit

---

## Polymorphs of Li4V7P6O24 (±30 kJ/mol)

A) P-1, 480.8 Å³ per formula unit, energy above the lowest 0.0 kJ/mol; a = 6.543 Å, b = 8.796 Å, c = 8.879 Å, α = 103.0 °, β = 95.4 °, γ = 102.4 °
   Li: 3 O at 1.90–2.33 Å
   V: 6 O at 2.04–2.32 Å
   P: 4 O at 1.51–1.58 Å
   O: 1 P at 1.51–1.58 Å, 1 to 2 V at 2.04–2.32 Å, 0 to 1 Li at 1.90–2.33 Å

B) Cm, 461.5 Å³ per formula unit, energy above the lowest 14.7 kJ/mol; a = 10.519 Å, b = 13.861 Å, c = 6.617 Å, β = 106.9 °
   Li: 3 to 4 O at 1.91–2.22 Å
   V: 6 O at 2.05–2.23 Å
   P: 4 O at 1.49–1.58 Å
   O: 1 P at 1.49–1.58 Å, 0 to 3 V at 2.05–2.23 Å, 0 to 3 Li at 1.91–2.22 Å

---

## Polymorphs of LiVPO4 (±1.1 kcal/mol)

a) Cmcm, 69.5 Å³ per formula unit, relative energy 0.0 kcal/mol
   Li: 4 O at 1.92–2.05 Å
   V: 6 O at 2.11–2.16 Å
   P: 4 O at 1.52–1.56 Å
   O: 1 P at 1.52 Å, 1 Li at 1.92 Å, 1 V at 2.11 Å
   O: 1 P at 1.56 Å, 1 Li at 2.05 Å, 2 V at 2.16 Å
b) Fdd2, 72.3 Å³ per formula unit, relative energy 15.8 kcal/mol
   Li: 6 O at 2.07–2.40 Å
   V: 6 O at 2.09–2.24 Å
   P: 4 O at 1.53–1.55 Å
   O: 1 P at 1.53 Å, 2 Li at 2.07–2.40 Å, 1 V at 2.19 Å
   O: 1 P at 1.55 Å, 2 V at 2.09–2.24 Å, 1 Li at 2.22 Å
c) Imma, 64.0 Å³ per formula unit, relative energy 9.3 kcal/mol
   Li: 6 O at 2.11–2.13 Å
   V: 6 O at 2.10 Å, 2 V at 2.83 Å
   P: 4 O at 1.54–1.56 Å
   O: 1 P at 1.56 Å, 2 V at 2.11 Å, 1 Li at 2.13 Å
   O: 1 P at 1.54 Å, 1 V at 2.10 Å, 2 Li at 2.11 Å
d) Pnma, 71.8 Å³ per formula unit, relative energy 1.9 kcal/mol
   Li: 6 O at 2.08–2.17 Å
   V: 6 O at 2.12–2.17 Å
   P: 4 O at 1.52–1.56 Å
   O: 1 P at 1.56 Å, 1 Li at 2.10 Å, 2 V at 2.13–2.17 Å
   O: 1 P at 1.52 Å, 1 V at 2.16 Å, 2 Li at 2.17 Å
   O: 1 P at 1.53 Å, 2 Li at 2.08 Å, 1 V at 2.12 Å

---

## Polymorphs of Li3VP3O11 (±12 kJ/mol)

1) P-1, 282.9 Å³ per formula unit, relative energy 1661.5 kJ/mol; a = 7.165 Å, b = 8.804 Å, c = 10.062 Å, α = 68.9 °, β = 73.1 °, γ = 81.3 °
   Li: 3 to 4 O at 1.85–2.13 Å
   V: 4 O at 1.68–1.95 Å
   P: 2 to 3 O at 1.49–1.72 Å
   O: 0 to 1 V at 1.68–1.95 Å, 0 to 2 Li at 1.85–2.13 Å, 0 to 1 P at 1.49–1.72 Å, 0 to 1 O at 1.20–1.53 Å

2) P-1, 206.1 Å³ per formula unit, relative energy 0.0 kJ/mol; a = 5.824 Å, b = 8.418 Å, c = 9.626 Å, α = 105.7 °, β = 107.2 °, γ = 101.9 °
   Li: 4 O at 1.84–2.25 Å
   V: 6 O at 1.76–2.05 Å
   P: 4 O at 1.47–1.64 Å
   O: 1 to 2 P at 1.47–1.64 Å, 0 to 2 Li at 1.84–2.25 Å, 0 to 1 V at 1.76–2.05 Å